# Relaxed crystal structures (computed, machine-learned potential, ±1.2 kcal/mol per atom)

Pr2RuAg
Space group Fm-3m (No. 225), 16 atoms in the conventional cell
Cell: a = 7.166 Å
Pr ×8 at 0.2500 0.7500 0.7500; neighbours 4 Ru at 3.10 Å, 4 Ag at 3.10 Å, 18 Pr at 3.58–5.07 Å
Ag ×4 at 0.5000 0.5000 0.5000; neighbours 8 Pr at 3.10 Å, 6 Ru at 3.58 Å
Ru ×4 at 0.0000 0.0000 0.0000; neighbours 8 Pr at 3.10 Å, 6 Ag at 3.58 Å
Volume 92.0 Å³ per formula unit, formation energy -19 kcal/mol

AgPr5S8
Space group I-4 (No. 82), 28 atoms in the conventional cell
Cell: a = 8.468 Å, c = 8.547 Å
Pr ×8 at 0.7510 0.8691 0.1181; neighbours 8 S at 2.81–3.11 Å
Pr ×2 at 0.0000 0.0000 0.5000; neighbours 8 S at 2.83–3.01 Å
Ag ×2 at 0.5000 0.0000 0.7500; neighbours 8 S at 2.82–3.17 Å
S ×8 at 0.5699 0.3217 0.7037; neighbours 1 Ag at 2.82 Å, 5 Pr at 2.83–3.11 Å
S ×8 at 0.0775 0.6814 0.5647; neighbours 5 Pr at 2.81–3.06 Å, 1 Ag at 3.17 Å
Volume 306.4 Å³ per formula unit, formation energy -700 kcal/mol

PrAgSb2
Space group P4/nmm (No. 129), 8 atoms in the conventional cell, origin choice 2
Cell: a = 4.328 Å, c = 10.589 Å
Pr ×2 at 0.7500 0.7500 0.7621; neighbours 8 Sb at 3.20–3.32 Å, 4 Ag at 3.52 Å, 4 Pr at 4.33 Å
Ag ×2 at 0.7500 0.2500 0.5000; neighbours 4 Sb at 2.85 Å, 4 Ag at 3.06 Å, 4 Pr at 3.52 Å
Sb ×2 at 0.7500 0.2500 0.0000; neighbours 4 Sb at 3.06 Å, 4 Pr at 3.32 Å
Sb ×2 at 0.7500 0.7500 0.3248; neighbours 4 Ag at 2.85 Å, 4 Pr at 3.20 Å
Volume 99.2 Å³ per formula unit, formation energy -78 kcal/mol

AgPr5Se8
Space group I-4 (No. 82), 28 atoms in the conventional cell
Cell: a = 8.783 Å, c = 8.904 Å
Pr ×8 at 0.6289 0.7515 0.3686; neighbours 8 Se at 2.94–3.23 Å
Pr ×2 at 0.0000 0.5000 0.2500; neighbours 8 Se at 2.94–3.13 Å
Ag ×2 at 0.5000 0.5000 0.0000; neighbours 8 Se at 2.90–3.28 Å
Se ×8 at 0.9298 0.6802 0.5452; neighbours 1 Ag at 2.90 Å, 5 Pr at 2.94–3.23 Å
Se ×8 at 0.8199 0.0775 0.8132; neighbours 5 Pr at 2.94–3.15 Å, 1 Ag at 3.28 Å
Volume 343.5 Å³ per formula unit, formation energy -644 kcal/mol

PrAgSi2
Space group Cmcm (No. 63), 16 atoms in the conventional cell
Cell: a = 4.207 Å, b = 17.438 Å, c = 4.211 Å
Pr ×4 at 0.5000 0.9022 0.7500; neighbours 10 Si at 3.09–3.20 Å, 4 Ag at 3.37–3.40 Å, 6 Pr at 4.01–4.21 Å
Si ×4 at 0.5000 0.5322 0.7500; neighbours 3 Si at 2.31–2.39 Å, 6 Pr at 3.09–3.19 Å
Si ×4 at 0.5000 0.6648 0.7500; neighbours 1 Si at 2.31 Å, 4 Ag at 2.56–2.59 Å, 4 Pr at 3.20 Å
Ag ×4 at 0.0000 0.7487 0.7500; neighbours 4 Si at 2.56–2.59 Å, 4 Ag at 2.98 Å, 4 Pr at 3.37–3.40 Å
Volume 77.2 Å³ per formula unit, formation energy -51 kcal/mol

PrAg2Si2
Space group I4/mmm (No. 139), 10 atoms in the conventional cell
Cell: a = 4.207 Å, c = 10.612 Å
Pr ×2 at 0.5000 0.5000 0.5000; neighbours 8 Si at 3.19 Å, 8 Ag at 3.39 Å, 4 Pr at 4.21 Å
Si ×4 at 0.0000 0.0000 0.6091; neighbours 1 Si at 2.32 Å, 4 Ag at 2.58 Å, 4 Pr at 3.19 Å
Ag ×4 at 0.5000 0.0000 0.7500; neighbours 4 Si at 2.58 Å, 4 Ag at 2.97 Å, 4 Pr at 3.39 Å
Volume 93.9 Å³ per formula unit, formation energy -53 kcal/mol

Pr3Ag4Sn4
Space group Immm (No. 71), 22 atoms in the conventional cell
Cell: a = 4.625 Å, b = 7.324 Å, c = 15.346 Å
Pr ×2 at 0.0000 0.5000 0.0000; neighbours 6 Sn at 3.22–3.31 Å, 8 Ag at 3.76 Å, 6 Pr at 4.17–4.63 Å
Pr ×4 at 0.0000 0.0000 0.8704; neighbours 6 Ag at 3.28–3.39 Å, 8 Sn at 3.31–3.89 Å, 5 Pr at 3.98–4.63 Å
Ag ×8 at 0.0000 0.8065 0.6698; neighbours 4 Sn at 2.73–2.85 Å, 3 Ag at 2.83–3.48 Å, 5 Pr at 3.28–3.76 Å
Sn ×4 at 0.0000 0.5000 0.7841; neighbours 6 Ag at 2.80–2.85 Å, 5 Pr at 3.31–3.89 Å
Sn ×4 at 0.0000 0.3065 0.5000; neighbours 2 Ag at 2.73 Å, 1 Sn at 2.83 Å, 6 Pr at 3.22–3.36 Å
Volume 259.9 Å³ per formula unit, formation energy -168 kcal/mol

Pr2AgTl
Space group Fm-3m (No. 225), 16 atoms in the conventional cell
Cell: a = 7.602 Å
Pr ×8 at 0.7500 0.7500 0.7500; neighbours 4 Tl at 3.29 Å, 4 Ag at 3.29 Å, 6 Pr at 3.80 Å
Tl ×4 at 0.0000 0.0000 0.5000; neighbours 8 Pr at 3.29 Å
Ag ×4 at 0.5000 0.0000 0.5000; neighbours 8 Pr at 3.29 Å
Volume 109.8 Å³ per formula unit, formation energy -37 kcal/mol